Relaxed crystal structures (calculated, machine-learned potential, ±0.05 eV/atom)

CaLaCrWO6
Space group Pc (No. 7), 20 atoms in the conventional cell
Cell: a = 5.463 Å, b = 5.556 Å, c = 9.495 Å, β = 125.13 °
Ca ×2 at 0.7399 0.2989 0.2508; neighbours 8 O at 2.36–2.72 Å
La ×2 at 0.2573 0.7905 0.2494; neighbours 12 O at 2.40–3.32 Å
Cr ×2 at 0.0009 0.7495 0.5005; neighbours 6 O at 1.97–2.00 Å
W ×2 at 0.4995 0.7499 0.9992; neighbours 6 O at 2.00–2.03 Å
O ×2 at 0.8252 0.2709 0.7519; neighbours 1 Cr at 1.97 Å, 1 W at 2.01 Å, 2 La at 2.40–3.11 Å, 1 Ca at 2.43 Å
O ×2 at 0.2480 0.5351 0.0390; neighbours 1 Cr at 1.97 Å, 1 W at 2.01 Å, 2 La at 2.43–3.32 Å, 2 Ca at 2.60–2.70 Å
O ×2 at 0.6735 0.5387 0.4607; neighbours 1 Cr at 1.98 Å, 1 W at 2.00 Å, 2 La at 2.43–3.31 Å, 2 Ca at 2.59–2.72 Å
O ×2 at 0.3365 0.0441 0.0429; neighbours 1 Cr at 2.00 Å, 1 W at 2.02 Å, 1 Ca at 2.40 Å, 2 La at 2.64–2.72 Å
O ×2 at 0.7555 0.0410 0.4573; neighbours 1 Cr at 1.99 Å, 1 W at 2.03 Å, 1 Ca at 2.39 Å, 2 La at 2.66–2.71 Å
O ×2 at 0.1636 0.7641 0.7482; neighbours 1 Cr at 1.98 Å, 1 W at 2.01 Å, 1 Ca at 2.36 Å, 2 La at 2.53–3.12 Å
Volume 117.9 Å³ per formula unit, formation energy −2.813 eV/atom

---

HAs3O6
Space group P2_1/c (No. 14), 40 atoms in the conventional cell
Cell: a = 12.129 Å, b = 4.605 Å, c = 10.956 Å, β = 114.42 °
As ×4 at 0.9632 0.7553 0.3275; neighbours 3 O at 1.77–1.84 Å
As ×4 at 0.4451 0.4385 0.8083; neighbours 3 O at 1.77–1.85 Å
As ×4 at 0.2440 0.6146 0.5185; neighbours 4 O at 1.64–1.70 Å
H ×4 at 0.2716 0.1576 0.4516; neighbours 1 O at 1.02 Å
O ×4 at 0.0419 0.8967 0.2336; neighbours 2 As at 1.77–1.79 Å
O ×4 at 0.0999 0.7206 0.4855; neighbours 2 As at 1.70–1.84 Å
O ×4 at 0.2899 0.4683 0.6741; neighbours 2 As at 1.70–1.85 Å
O ×4 at 0.4909 0.8020 0.8017; neighbours 2 As at 1.77–1.80 Å
O ×4 at 0.2312 0.3472 0.4065; neighbours 1 H at 1.02 Å, 1 As at 1.70 Å
O ×4 at 0.3313 0.8792 0.5102; neighbours 1 As at 1.64 Å
Volume 139.3 Å³ per formula unit, formation energy −1.342 eV/atom

---

SmCoGe2
Space group Cmcm (No. 63), 16 atoms in the conventional cell
Cell: a = 4.165 Å, b = 16.596 Å, c = 4.135 Å
Sm ×4 at 0.0000 0.1092 0.2500; neighbours 10 Ge at 3.12–3.29 Å, 5 Co at 3.17–3.48 Å, 6 Sm at 4.14–4.17 Å
Co ×4 at 0.0000 0.3192 0.2500; neighbours 5 Ge at 2.27–2.38 Å, 5 Sm at 3.17–3.48 Å
Ge ×4 at 0.0000 0.4557 0.2500; neighbours 1 Co at 2.27 Å, 2 Ge at 2.54 Å, 6 Sm at 3.13–3.29 Å
Ge ×4 at 0.5000 0.2500 0.2500; neighbours 4 Co at 2.36 Å, 4 Sm at 3.12 Å
Volume 71.5 Å³ per formula unit, formation energy −0.733 eV/atom